# Relaxed crystal structure (computed, ±0.03 eV per atom)

Li9Co5Mn2O16
Space group P1 (No. 1), 32 atoms in the conventional cell
Cell: a = 4.853 Å, b = 4.962 Å, c = 10.987 Å, α = 80.74 °, β = 85.51 °, γ = 80.13 °
Li ×1 at 0.7438 0.5645 0.9297
Li ×1 at 0.2516 0.4393 0.0660
Li ×1 at 0.2581 0.6914 0.7976
Li ×1 at 0.7528 0.8156 0.6750
Li ×1 at 0.2607 0.9305 0.5511
Li ×1 at 0.7392 0.0536 0.4421
Li ×1 at 0.2503 0.1808 0.3321
Li ×1 at 0.7472 0.3188 0.2082
Li ×1 at 0.4998 0.6160 0.3837
Mn ×1 at 0.9995 0.0036 0.9973
Mn ×1 at 0.4997 0.8725 0.1320
Co ×1 at 0.0003 0.7508 0.2527
Co ×1 at 1.0000 0.5000 0.4983
Co ×1 at 0.5005 0.3738 0.6230
Co ×1 at 0.9999 0.2504 0.7478
Co ×1 at 0.4994 0.1259 0.8732
O ×1 at 0.1282 0.3173 0.9036
O ×1 at 0.6337 0.1960 0.0253
O ×1 at 0.6283 0.4374 0.7795
O ×1 at 0.1278 0.5619 0.6536
O ×1 at 0.6330 0.6894 0.5362
O ×1 at 0.1038 0.8248 0.4018
O ×1 at 0.6302 0.9615 0.2683
O ×1 at 0.1321 0.0767 0.1469
O ×1 at 0.3661 0.8073 0.9717
O ×1 at 0.8675 0.6863 0.0927
O ×1 at 0.8710 0.9298 0.8489
O ×1 at 0.3700 0.0565 0.7261
O ×1 at 0.8720 0.1825 0.6002
O ×1 at 0.3676 0.2885 0.4797
O ×1 at 0.8960 0.4315 0.3445
O ×1 at 0.3698 0.5650 0.2113
Volume 256.9 Å³ per formula unit, formation energy -60.32 eV per formula unit